Crystal structures (calculated, ±5 kJ/mol per atom)

### Nb5Cu4Si4
Space group I4/m (No. 87), 26 atoms in the conventional cell
Cell: a = 10.171 Å, c = 3.584 Å
Nb ×2 at 0.0000 0.0000 0.5000
Nb ×8 at 0.3039 0.3712 0.5000
Cu ×8 at 0.9181 0.6034 0.0000
Si ×8 at 0.0596 0.2525 0.5000
Volume 185.4 Å³ per formula unit, formation energy -652 kJ/mol
Same arrangement of atoms: Nb5Ni4P4, Ta5Ni4P4

---

### Nb2TcCu
Space group Pm (No. 6), 4 atoms in the conventional cell
Cell: a = 2.708 Å, b = 4.553 Å, c = 5.087 Å, β = 97.73 °
Nb ×1 at 0.6096 0.5000 0.5273
Nb ×1 at 0.8623 0.0000 0.2271
Cu ×1 at 0.2060 0.5000 0.0185
Tc ×1 at 0.3221 0.0000 0.7271
Volume 62.1 Å³ per formula unit, formation energy 19 kJ/mol

---

### NbCuTe2
Space group P2_1/m (No. 11), 8 atoms in the conventional cell
Cell: a = 6.699 Å, b = 3.789 Å, c = 7.227 Å, β = 107.08 °
Nb ×2 at 0.1765 0.7500 0.9948
Cu ×2 at 0.3883 0.7500 0.4114
Te ×2 at 0.0141 0.2500 0.7109
Te ×2 at 0.4935 0.2500 0.2053
Volume 87.7 Å³ per formula unit, formation energy -177 kJ/mol

---

### NdCu2
Space group Imma (No. 74), 12 atoms in the conventional cell
Cell: a = 4.393 Å, b = 6.933 Å, c = 7.369 Å
Nd ×4 at 0.0000 0.2500 0.0409
Cu ×8 at 0.0000 0.4464 0.6654
Volume 56.1 Å³ per formula unit, formation energy -61 kJ/mol